Crystal structures (computed, from a machine-learned potential, ±5 kJ/mol per atom)

CuPrEuS3
Space group Pnma (No. 62), 24 atoms in the conventional cell
Cell: a = 8.007 Å, b = 4.043 Å, c = 15.602 Å
Pr ×4 at 0.7537 0.7500 0.9593
Eu ×4 at 0.5880 0.7500 0.2144
Cu ×4 at 0.6188 0.7500 0.6347
S ×4 at 0.6818 0.7500 0.7817
S ×4 at 0.8789 0.7500 0.5647
S ×4 at 0.5109 0.7500 0.4039
Volume 126.3 Å³ per formula unit, formation energy -1133 kJ/mol

---

Eu2RhCu
Space group Fm-3m (No. 225), 16 atoms in the conventional cell
Cell: a = 7.099 Å
Eu ×8 at 0.2500 0.2500 0.2500
Cu ×4 at 0.5000 0.0000 0.0000
Rh ×4 at 0.5000 0.5000 0.0000
Volume 89.4 Å³ per formula unit, formation energy -59 kJ/mol

---

CuSmEuS3
Space group Pnma (No. 62), 24 atoms in the conventional cell
Cell: a = 10.362 Å, b = 3.944 Å, c = 12.730 Å
Sm ×4 at 0.0173 0.7500 0.7646
Eu ×4 at 0.7847 0.7500 0.4986
Cu ×4 at 0.2326 0.7500 0.2765
S ×4 at 0.0481 0.7500 0.3821
S ×4 at 0.4001 0.7500 0.3987
S ×4 at 0.2607 0.7500 0.6714
Volume 130.1 Å³ per formula unit, formation energy -1132 kJ/mol

---

EuCuSb
Space group P6_3/mmc (No. 194), 6 atoms in the conventional cell
Cell: a = 4.481 Å, c = 8.522 Å
Eu ×2 at 0.0000 0.0000 0.0000
Cu ×2 at 0.3333 0.6667 0.7500
Sb ×2 at 0.3333 0.6667 0.2500
Volume 74.1 Å³ per formula unit, formation energy -258 kJ/mol

---

EuCu2Sb2
Space group P4/nmm (No. 129), 10 atoms in the conventional cell, origin choice 2
Cell: a = 4.483 Å, c = 10.761 Å
Eu ×2 at 0.7500 0.7500 0.2377
Cu ×2 at 0.2500 0.7500 0.0000
Cu ×2 at 0.7500 0.7500 0.6354
Sb ×2 at 0.2500 0.7500 0.5000
Sb ×2 at 0.7500 0.7500 0.8696
Volume 108.1 Å³ per formula unit, formation energy -282 kJ/mol

---

EuCu2Si2
Space group I4/mmm (No. 139), 10 atoms in the conventional cell
Cell: a = 4.062 Å, c = 9.886 Å
Eu ×2 at 0.5000 0.5000 0.5000
Cu ×4 at 0.0000 0.5000 0.7500
Si ×4 at 0.0000 0.0000 0.6200
Volume 81.6 Å³ per formula unit, formation energy -211 kJ/mol